## Relaxed crystal structures (calculated, from a machine-learned potential, ±0.7 kcal/mol per atom)

### SrInZrSbO6
Space group F-43m (No. 216), 40 atoms in the conventional cell
Cell: a = 8.113 Å
Sr ×4 at 0.0000 0.0000 0.5000; neighbours 12 O at 2.87 Å
Zr ×4 at 0.7500 0.7500 0.2500; neighbours 6 O at 2.08 Å
In ×4 at 0.0000 0.0000 0.0000; neighbours 12 O at 2.87 Å
Sb ×4 at 0.2500 0.7500 0.2500; neighbours 6 O at 1.98 Å
O ×24 at 0.9936 0.2500 0.2500; neighbours 1 Sb at 1.98 Å, 1 Zr at 2.08 Å, 2 In at 2.87 Å, 2 Sr at 2.87 Å
Volume 133.5 Å³ per formula unit, formation energy -574 kcal/mol
Same arrangement of atoms: BaEuCrBiO6, SrNdTiNbO6, SrEuDyFeO6, BaSrFeBiO6

### ScInO3
Space group P6_3/mmc (No. 194), 10 atoms in the conventional cell
Cell: a = 3.421 Å, c = 12.458 Å
Sc ×2 at 0.6667 0.3333 0.2500; neighbours 5 O at 1.98–2.10 Å
In ×2 at 0.0000 0.0000 0.5000; neighbours 6 O at 2.22 Å
O ×2 at 0.0000 0.0000 0.7500; neighbours 3 Sc at 1.98 Å
O ×4 at 0.6667 0.3333 0.0811; neighbours 1 Sc at 2.10 Å, 3 In at 2.22 Å
Volume 63.1 Å³ per formula unit, formation energy -329 kcal/mol
Same arrangement of atoms: InFeO3

### In2Se2O7
Space group Pccn (No. 56), 88 atoms in the conventional cell
Cell: a = 6.849 Å, b = 13.718 Å, c = 12.641 Å
In ×8 at 0.4503 0.3721 0.5120; neighbours 6 O at 2.06–2.28 Å
In ×4 at 0.2500 0.2500 0.2529; neighbours 6 O at 2.07–2.39 Å
In ×4 at 0.7500 0.2500 0.6661; neighbours 6 O at 2.03–2.26 Å
Se ×8 at 0.9677 0.3716 0.4416; neighbours 3 O at 1.69–1.74 Å
Se ×8 at 0.5090 0.4600 0.2700; neighbours 3 O at 1.68–1.72 Å
O ×8 at 0.0406 0.2554 0.4043; neighbours 1 Se at 1.74 Å, 2 In at 2.22–2.39 Å
O ×8 at 0.1453 0.4013 0.5283; neighbours 1 Se at 1.69 Å, 1 In at 2.14 Å
O ×8 at 0.7792 0.3522 0.5263; neighbours 1 Se at 1.70 Å, 2 In at 2.26 Å
O ×8 at 0.5286 0.4864 0.4028; neighbours 1 Se at 1.72 Å, 2 In at 2.16–2.22 Å
O ×8 at 0.2973 0.3976 0.2826; neighbours 1 Se at 1.69 Å, 1 In at 2.09 Å
O ×8 at 0.6843 0.3750 0.2639; neighbours 1 Se at 1.68 Å, 1 In at 2.16 Å
O ×8 at 0.4680 0.2928 0.6500; neighbours 3 In at 2.03–2.07 Å
Volume 148.5 Å³ per formula unit, formation energy -354 kcal/mol

### In2Se3O12
Space group P2_1/c (No. 14), 68 atoms in the conventional cell
Cell: a = 8.705 Å, b = 9.192 Å, c = 14.715 Å, β = 124.19 °
In ×4 at 0.8679 0.0315 0.1150; neighbours 6 O at 2.09–2.15 Å
In ×4 at 0.6349 0.0343 0.3840; neighbours 6 O at 2.10–2.19 Å
Se ×4 at 0.9651 0.8771 0.3563; neighbours 4 O at 1.62–1.64 Å
Se ×4 at 0.7422 0.3734 0.3428; neighbours 4 O at 1.63 Å
Se ×4 at 0.4553 0.2540 0.4950; neighbours 4 O at 1.62 Å
O ×4 at 0.9535 0.7161 0.3067; neighbours 1 Se at 1.63 Å, 1 In at 2.15 Å
O ×4 at 0.6105 0.1214 0.0646; neighbours 1 Se at 1.62 Å, 1 In at 2.09 Å
O ×4 at 0.4584 0.1974 0.3907; neighbours 1 Se at 1.63 Å, 1 In at 2.19 Å
O ×4 at 0.8748 0.4200 0.3023; neighbours 1 Se at 1.63 Å, 1 In at 2.12 Å
O ×4 at 0.8723 0.9971 0.2585; neighbours 1 Se at 1.62 Å, 1 In at 2.11 Å
O ×4 at 0.4999 0.3781 0.0802; neighbours 1 Se at 1.63 Å, 1 In at 2.10 Å
O ×4 at 0.8473 0.8839 0.4124; neighbours 1 Se at 1.64 Å, 1 In at 2.15 Å
O ×4 at 0.5573 0.4761 0.2853; neighbours 1 Se at 1.63 Å, 1 In at 2.15 Å
O ×4 at 0.2517 0.3224 0.4510; neighbours 1 Se at 1.63 Å, 1 In at 2.14 Å
O ×4 at 0.8582 0.3899 0.4760; neighbours 1 Se at 1.63 Å, 1 In at 2.13 Å
O ×4 at 0.6909 0.2029 0.3095; neighbours 1 Se at 1.63 Å, 1 In at 2.11 Å
O ×4 at 0.8163 0.4154 0.0538; neighbours 1 Se at 1.63 Å, 1 In at 2.12 Å
Volume 243.5 Å³ per formula unit, formation energy -444 kcal/mol

### InVSe2O8
Space group P1 (No. 1), 24 atoms in the conventional cell
Cell: a = 4.623 Å, b = 6.869 Å, c = 10.450 Å, α = 90.03 °, β = 97.72 °, γ = 90.44 °
V ×1 at 0.8785 0.2288 0.5462; neighbours 5 O at 1.59–1.96 Å
V ×1 at 0.8741 0.7310 0.5353; neighbours 5 O at 1.59–1.95 Å
In ×1 at 0.7851 0.2552 0.0521; neighbours 6 O at 2.09–2.20 Å
In ×1 at 0.7832 0.7559 0.0531; neighbours 6 O at 2.10–2.20 Å
Se ×1 at 0.3444 0.5052 0.2424; neighbours 3 O at 1.68–1.74 Å
Se ×1 at 0.2324 0.0033 0.8588; neighbours 3 O at 1.68–1.75 Å
Se ×1 at 0.5176 0.0050 0.3036; neighbours 3 O at 1.69–1.73 Å
Se ×1 at 0.6834 0.5040 0.7699; neighbours 3 O at 1.70–1.73 Å
O ×1 at 0.1775 0.3051 0.1733; neighbours 1 Se at 1.68 Å, 1 In at 2.09 Å
O ×1 at 0.1788 0.7030 0.1720; neighbours 1 Se at 1.68 Å, 1 In at 2.10 Å
O ×1 at 0.9973 0.0048 0.9765; neighbours 1 Se at 1.75 Å, 2 In at 2.18 Å
O ×1 at 0.4333 0.2015 0.9071; neighbours 1 Se at 1.68 Å, 1 In at 2.10 Å
O ×1 at 0.4296 0.8063 0.9081; neighbours 1 Se at 1.68 Å, 1 In at 2.10 Å
O ×1 at 0.8504 0.5067 0.9285; neighbours 1 Se at 1.73 Å, 2 In at 2.20 Å
O ×1 at 0.6317 0.5048 0.1510; neighbours 1 Se at 1.74 Å, 2 In at 2.16 Å
O ×1 at 0.6466 0.0060 0.1558; neighbours 1 Se at 1.73 Å, 2 In at 2.16 Å
O ×1 at 0.7135 0.2016 0.3639; neighbours 1 Se at 1.69 Å, 1 V at 1.96 Å
O ×1 at 0.7118 0.8084 0.3609; neighbours 1 Se at 1.69 Å, 1 V at 1.95 Å
O ×1 at 0.7520 0.4966 0.5103; neighbours 2 V at 1.71–1.96 Å
O ×1 at 0.2198 0.2248 0.5370; neighbours 1 V at 1.59 Å
O ×1 at 0.2165 0.7329 0.5287; neighbours 1 V at 1.59 Å
O ×1 at 0.8737 0.3121 0.7234; neighbours 1 Se at 1.70 Å, 1 V at 1.94 Å
O ×1 at 0.8643 0.7006 0.7204; neighbours 1 Se at 1.70 Å, 1 V at 1.95 Å
O ×1 at 0.7737 0.9964 0.5754; neighbours 2 V at 1.70–1.94 Å
Volume 164.4 Å³ per formula unit, formation energy -428 kcal/mol

### ZnIn2Se4O12
Space group P2_1/c (No. 14), 38 atoms in the conventional cell
Cell: a = 8.420 Å, b = 4.770 Å, c = 15.302 Å, β = 111.13 °
Zn ×2 at 0.0000 0.0000 0.0000; neighbours 6 O at 2.04–2.18 Å
In ×4 at 0.8441 0.5399 0.7869; neighbours 6 O at 2.09–2.24 Å
Se ×4 at 0.2264 0.5720 0.8906; neighbours 3 O at 1.68–1.73 Å
Se ×4 at 0.6518 0.0109 0.8718; neighbours 3 O at 1.68–1.73 Å
O ×4 at 0.6351 0.7767 0.7860; neighbours 1 Se at 1.69 Å, 1 In at 2.09 Å
O ×4 at 0.2946 0.8276 0.8377; neighbours 1 Se at 1.68 Å, 1 In at 2.10 Å
O ×4 at 0.8268 0.2084 0.8755; neighbours 1 Se at 1.73 Å, 1 In at 2.12 Å, 1 Zn at 2.18 Å
O ×4 at 0.0511 0.7107 0.9057; neighbours 1 Se at 1.71 Å, 1 Zn at 2.15 Å, 1 In at 2.17 Å
O ×4 at 0.0986 0.3709 0.7983; neighbours 1 Se at 1.73 Å, 2 In at 2.21–2.24 Å
O ×4 at 0.7631 0.8351 0.9699; neighbours 1 Se at 1.68 Å, 1 Zn at 2.04 Å
Volume 286.6 Å³ per formula unit, formation energy -571 kcal/mol